Relaxed crystal structure (calculated, from a machine-learned potential, ±0.7 kcal/mol per atom)

PbTe5O11
Space group C2/c (No. 15), 136 atoms in the conventional cell
Cell: a = 18.846 Å, b = 4.405 Å, c = 25.564 Å, β = 97.67 °
Te ×8 at 0.2563 0.1605 0.4399; neighbours 4 O at 1.87–2.11 Å
Te ×8 at 0.0741 0.5906 0.4559; neighbours 3 O at 1.84–1.96 Å
Te ×8 at 0.4085 0.4341 0.4222; neighbours 4 O at 1.90–2.36 Å
Te ×8 at 0.0902 0.7558 0.2143; neighbours 4 O at 1.86–2.14 Å
Te ×8 at 0.0891 0.2479 0.3240; neighbours 4 O at 1.85–2.10 Å
Pb ×8 at 0.2475 0.1530 0.1837; neighbours 7 O at 2.44–2.93 Å
O ×8 at 0.4903 0.1946 0.4054; neighbours 2 Te at 1.96 Å
O ×8 at 0.0809 0.1468 0.2432; neighbours 2 Te at 1.89–2.10 Å
O ×8 at 0.1890 0.7040 0.2258; neighbours 1 Te at 1.86 Å, 3 Pb at 2.47–2.93 Å
O ×8 at 0.3905 0.5278 0.3491; neighbours 2 Te at 1.90–2.09 Å, 1 Pb at 2.68 Å
O ×8 at 0.3558 0.0615 0.4181; neighbours 2 Te at 1.91–2.07 Å
O ×8 at 0.1869 0.1869 0.3281; neighbours 1 Te at 1.85 Å, 2 Pb at 2.44–2.69 Å
O ×8 at 0.0373 0.2406 0.4806; neighbours 1 Te at 1.84 Å
O ×8 at 0.3082 0.1253 0.5096; neighbours 2 Te at 1.92–2.11 Å
O ×8 at 0.2862 0.5472 0.4218; neighbours 2 Te at 1.87–2.36 Å, 1 Pb at 2.73 Å
O ×8 at 0.1179 0.4486 0.3979; neighbours 2 Te at 1.90–2.09 Å
O ×8 at 0.0871 0.6474 0.2957; neighbours 2 Te at 1.90–2.14 Å
Volume 262.9 Å³ per formula unit, formation energy -451 kcal/mol

---

Relaxed crystal structures (±6 kJ/mol per atom)

UHfTa2C4
Space group R3m (No. 160), 24 atoms in the conventional cell
Cell: a = 3.224 Å, c = 32.529 Å
Hf ×3 at 0.0000 0.0000 0.0043
U ×3 at 0.0000 0.0000 0.2490
Ta ×3 at 0.3333 0.6667 0.1628
Ta ×3 at 0.6667 0.3333 0.0846
C ×3 at 0.0000 0.0000 0.1233
C ×3 at 0.3333 0.6667 0.0463
C ×3 at 0.3333 0.6667 0.2961
C ×3 at 0.6667 0.3333 0.2005
Volume 97.6 Å³ per formula unit, formation energy -599 kJ/mol
Same arrangement of atoms: UHfNb2C4, ZrNb2VC4, UHfZr2C4, HfNb2VC4

---

SmSe
Space group Fm-3m (No. 225), 8 atoms in the conventional cell
Cell: a = 6.102 Å
Sm ×4 at 0.5000 0.5000 0.0000
Se ×4 at 0.5000 0.0000 0.0000
Volume 56.8 Å³ per formula unit, formation energy -436 kJ/mol
Same arrangement of atoms: InP, MgCd, ErN, PrN